Relaxed crystal structures (calculated, machine-learned potential, ±1.2 kcal/mol per atom)

### LiCoP2O7
Space group P2_1/c (No. 14), 44 atoms in the conventional cell
Cell: a = 6.861 Å, b = 8.309 Å, c = 9.000 Å, β = 111.81 °
Li ×4 at 0.6877 0.0836 0.0925; neighbours 5 O at 1.91–2.41 Å
Co ×4 at 0.8047 0.0618 0.6898; neighbours 5 O at 1.82–2.03 Å
P ×4 at 0.5750 0.7339 0.7428; neighbours 4 O at 1.48–1.60 Å
P ×4 at 0.0129 0.2851 0.9639; neighbours 4 O at 1.51–1.56 Å
O ×4 at 0.1494 0.7090 0.9567; neighbours 1 P at 1.53 Å, 1 Co at 1.91 Å, 1 Li at 2.19 Å
O ×4 at 0.5594 0.8875 0.1185; neighbours 1 P at 1.48 Å, 2 Li at 1.91–2.04 Å
O ×4 at 0.6119 0.2599 0.2065; neighbours 1 P at 1.51 Å, 1 Li at 1.97 Å, 1 Co at 2.03 Å
O ×4 at 0.0136 0.5841 0.1588; neighbours 1 P at 1.51 Å, 1 Co at 1.97 Å, 1 Li at 2.41 Å
O ×4 at 0.7649 0.8137 0.4038; neighbours 2 P at 1.56–1.60 Å
O ×4 at 0.3762 0.4043 0.8021; neighbours 1 P at 1.54 Å, 1 Co at 1.82 Å
O ×4 at 0.9893 0.6183 0.6080; neighbours 1 P at 1.53 Å, 1 Co at 1.90 Å
Volume 119.1 Å³ per formula unit, formation energy -561 kcal/mol

### KAuBr4O2
Space group P-1 (No. 2), 16 atoms in the conventional cell
Cell: a = 4.045 Å, b = 8.569 Å, c = 12.882 Å, α = 89.91 °, β = 89.90 °, γ = 86.83 °
K ×1 at 0.5000 0.0000 0.5000; neighbours 4 O at 2.64–2.69 Å, 2 Br at 3.35 Å
K ×1 at 0.5000 0.5000 0.0000; neighbours 4 O at 2.64–2.69 Å, 2 Br at 3.35 Å
Au ×1 at 0.0000 0.5000 0.5000; neighbours 2 Br at 2.42 Å
Au ×1 at 0.0000 0.0000 0.0000; neighbours 2 Br at 2.42 Å
Br ×2 at 0.7089 0.3315 0.3855; neighbours 1 Au at 2.42 Å, 1 K at 3.35 Å
Br ×2 at 0.2925 0.1689 0.8855; neighbours 1 Au at 2.42 Å, 1 K at 3.35 Å
Br ×2 at 0.0456 0.3121 0.6475; neighbours 1 O at 1.72 Å
Br ×2 at 0.9535 0.1873 0.1475; neighbours 1 O at 1.72 Å
O ×2 at 0.9768 0.6261 0.8941; neighbours 1 Br at 1.72 Å, 2 K at 2.64–2.69 Å
O ×2 at 0.0240 0.8743 0.3940; neighbours 1 Br at 1.72 Å, 2 K at 2.64–2.69 Å
Volume 222.9 Å³ per formula unit, formation energy -60 kcal/mol

### MgEu2Cd
Space group Fm-3m (No. 225), 16 atoms in the conventional cell
Cell: a = 7.991 Å
Eu ×8 at 0.7500 0.2500 0.7500; neighbours 4 Mg at 3.46 Å, 4 Cd at 3.46 Å, 6 Eu at 4.00 Å
Mg ×4 at 0.0000 0.5000 0.5000; neighbours 8 Eu at 3.46 Å
Cd ×4 at 0.5000 0.5000 0.5000; neighbours 8 Eu at 3.46 Å
Volume 127.6 Å³ per formula unit, formation energy -19 kcal/mol
Same arrangement of atoms: Sr2AuAs, Sr2HgTl, Pm2CdPb, LiY2Ir

### Li3NdGa8
Space group P-6m2 (No. 187), 12 atoms in the conventional cell
Cell: a = 4.306 Å, c = 13.435 Å
Li ×2 at 0.6667 0.3333 0.7335; neighbours 12 Ga at 2.77–3.12 Å, 1 Li at 3.14 Å, 1 Nd at 3.58 Å
Li ×1 at 0.6667 0.3333 0.5000; neighbours 6 Ga at 2.83 Å, 2 Li at 3.14 Å
Nd ×1 at 0.6667 0.3333 0.0000; neighbours 12 Ga at 3.01–3.26 Å, 2 Li at 3.58 Å, 6 Nd at 4.31 Å
Ga ×2 at 0.0000 0.0000 0.8732; neighbours 3 Ga at 2.52 Å, 3 Nd at 3.01 Å, 3 Li at 3.12 Å
Ga ×2 at 0.0000 0.0000 0.6009; neighbours 4 Ga at 2.55–2.71 Å, 6 Li at 2.83–3.06 Å
Ga ×2 at 0.3333 0.6667 0.8426; neighbours 4 Ga at 2.52–2.70 Å, 3 Li at 2.89 Å, 3 Nd at 3.26 Å
Ga ×2 at 0.3333 0.6667 0.6418; neighbours 4 Ga at 2.55–2.70 Å, 3 Li at 2.77 Å
Volume 215.8 Å³ per formula unit, formation energy -114 kcal/mol

### BaTa6O16
Space group Cm (No. 8), 46 atoms in the conventional cell
Cell: a = 15.023 Å, b = 10.210 Å, c = 3.911 Å, β = 90.23 °
Ba ×2 at 0.6010 0.0000 0.5042; neighbours 11 O at 2.64–3.38 Å
Ta ×2 at 0.0079 0.0000 0.9471; neighbours 7 O at 1.82–2.13 Å
Ta ×4 at 0.6848 0.6854 0.0384; neighbours 6 O at 1.83–2.09 Å
Ta ×2 at 0.7950 0.0000 0.0299; neighbours 6 O at 1.85–2.07 Å
Ta ×4 at 0.4340 0.8152 0.0147; neighbours 6 O at 1.87–2.09 Å
O ×4 at 0.6957 0.8736 0.9951; neighbours 2 Ta at 1.94–1.98 Å, 2 Ba at 2.71–2.77 Å
O ×4 at 0.5486 0.6990 0.9906; neighbours 3 Ta at 2.06–2.13 Å
O ×4 at 0.3957 0.6225 0.9870; neighbours 3 Ta at 1.97–2.11 Å
O ×2 at 0.4811 0.0000 0.9944; neighbours 2 Ta at 2.02 Å, 2 Ba at 2.64–2.68 Å
O ×4 at 0.3118 0.8515 0.0005; neighbours 2 Ta at 1.87–1.95 Å
O ×2 at 0.1439 0.0000 0.9869; neighbours 3 Ta at 2.00–2.05 Å
O ×4 at 0.4513 0.8237 0.4950; neighbours 2 Ta at 1.90–2.05 Å, 1 Ba at 2.88 Å
O ×4 at 0.6824 0.6917 0.5053; neighbours 2 Ta at 1.83–2.09 Å, 1 Ba at 3.38 Å
O ×2 at 0.0052 0.0000 0.4821; neighbours 2 Ta at 1.82–2.09 Å
O ×2 at 0.7875 0.0000 0.5021; neighbours 2 Ta at 1.85–2.07 Å, 1 Ba at 2.80 Å
Volume 299.9 Å³ per formula unit, formation energy -1670 kcal/mol

### MnVH4O2F5
Space group Imma (No. 74), 52 atoms in the conventional cell
Cell: a = 7.606 Å, b = 10.875 Å, c = 6.572 Å
Mn ×4 at 0.0000 0.5000 0.5000; neighbours 4 F at 2.12 Å, 2 O at 2.14 Å
V ×4 at 0.2500 0.2500 0.2500; neighbours 6 F at 1.91–1.97 Å
H ×16 at 0.8984 0.5920 0.1140; neighbours 1 O at 0.97 Å
O ×8 at 0.5000 0.0700 0.6950; neighbours 2 H at 0.97 Å, 1 Mn at 2.14 Å
F ×4 at 0.5000 0.2500 0.3263; neighbours 2 V at 1.97 Å
F ×16 at 0.2096 0.6248 0.5506; neighbours 1 V at 1.91 Å, 1 Mn at 2.12 Å
Volume 135.9 Å³ per formula unit, formation energy -659 kcal/mol


Relaxed crystal structures (±0.03 eV/atom)

SrV6O11
Space group P6_3/mmc (No. 194), 36 atoms in the conventional cell
Cell: a = 5.782 Å, c = 13.024 Å
Sr ×2 at 0.3333 0.6667 0.2500; neighbours 12 O at 2.71–2.90 Å
V ×2 at 0.6667 0.3333 0.2500; neighbours 5 O at 1.84–2.12 Å
V ×4 at 0.0000 0.0000 0.8532; neighbours 6 O at 1.95–2.02 Å, 1 V at 2.69 Å
V ×6 at 0.5000 0.0000 0.0000; neighbours 6 O at 1.94–2.02 Å
O ×4 at 0.3339 0.6667 0.5875; neighbours 4 V at 2.02–2.12 Å
O ×6 at 0.1500 0.3001 0.7500; neighbours 3 V at 1.84–2.02 Å, 2 Sr at 2.90 Å
O ×12 at 0.3501 0.1751 0.9188; neighbours 3 V at 1.94 Å, 1 Sr at 2.71 Å
Volume 188.5 Å³ per formula unit, formation energy -2.676 eV/atom

SrMg14CuO16
Space group Pmmm (No. 47), 32 atoms in the conventional cell
Cell: a = 4.322 Å, b = 8.432 Å, c = 8.598 Å
Sr ×1 at 0.5000 0.5000 0.0000; neighbours 6 O at 2.16–2.33 Å
Mg ×1 at 0.5000 0.0000 0.5000; neighbours 6 O at 2.03–2.16 Å
Mg ×1 at 0.5000 0.5000 0.5000; neighbours 6 O at 1.97–2.16 Å
Mg ×2 at 0.0000 0.7609 0.0000; neighbours 6 O at 2.02–2.20 Å
Mg ×2 at 0.0000 0.7516 0.5000; neighbours 6 O at 2.09–2.16 Å
Mg ×2 at 0.0000 0.0000 0.7481; neighbours 6 O at 2.11–2.17 Å
Mg ×2 at 0.0000 0.5000 0.7396; neighbours 6 O at 2.06–2.24 Å
Mg ×4 at 0.5000 0.7568 0.7422; neighbours 6 O at 2.05–2.22 Å
Cu ×1 at 0.5000 0.0000 0.0000; neighbours 6 O at 1.90–2.27 Å
O ×2 at 0.5000 0.0000 0.7361; neighbours 5 Mg at 2.03–2.16 Å, 1 Cu at 2.27 Å
O ×2 at 0.5000 0.5000 0.7292; neighbours 5 Mg at 1.97–2.17 Å, 1 Sr at 2.33 Å
O ×4 at 0.0000 0.7500 0.7506; neighbours 6 Mg at 2.11–2.16 Å
O ×1 at 0.0000 0.0000 0.0000; neighbours 4 Mg at 2.02–2.17 Å, 2 Cu at 2.16 Å
O ×1 at 0.0000 0.5000 0.0000; neighbours 2 Sr at 2.16 Å, 4 Mg at 2.20–2.24 Å
O ×1 at 0.0000 0.0000 0.5000; neighbours 6 Mg at 2.09–2.16 Å
O ×1 at 0.0000 0.5000 0.5000; neighbours 6 Mg at 2.06–2.16 Å
O ×2 at 0.5000 0.7750 0.0000; neighbours 1 Cu at 1.90 Å, 4 Mg at 2.16–2.22 Å, 1 Sr at 2.32 Å
O ×2 at 0.5000 0.7519 0.5000; neighbours 6 Mg at 2.08–2.16 Å
Volume 313.3 Å³ per formula unit, formation energy -2.880 eV/atom

AgSbO3
Space group C2 (No. 5), 60 atoms in the conventional cell
Cell: a = 12.923 Å, b = 9.350 Å, c = 9.334 Å, β = 133.79 °
Ag ×4 at 0.2184 0.7806 0.0037; neighbours 5 O at 2.38–2.68 Å
Ag ×4 at 0.1488 0.1615 0.3031; neighbours 5 O at 2.45–2.75 Å
Ag ×4 at 0.3396 0.3309 0.6700; neighbours 4 O at 2.43–2.74 Å
Sb ×4 at 0.1612 0.9976 0.6620; neighbours 6 O at 1.95–2.00 Å
Sb ×4 at 0.9958 0.4957 0.1564; neighbours 6 O at 1.95–1.99 Å
Sb ×2 at 0.5000 0.1585 0.5000; neighbours 6 O at 1.95–1.99 Å
Sb ×2 at 0.0000 0.3376 0.5000; neighbours 6 O at 1.96–1.98 Å
O ×4 at 0.9928 0.3304 0.2809; neighbours 2 Sb at 1.95–1.98 Å, 2 Ag at 2.45–2.60 Å
O ×4 at 0.4937 0.4989 0.6333; neighbours 2 Sb at 1.99 Å, 2 Ag at 2.74 Å
O ×4 at 0.3607 0.9978 0.3727; neighbours 2 Sb at 1.98 Å
O ×4 at 0.2922 0.9973 0.6246; neighbours 2 Sb at 1.95–1.98 Å, 2 Ag at 2.53–2.66 Å
O ×4 at 0.2832 0.9981 0.9487; neighbours 2 Sb at 1.95–1.98 Å, 2 Ag at 2.39–2.68 Å
O ×4 at 0.9937 0.6636 0.2805; neighbours 2 Sb at 1.96–1.99 Å, 2 Ag at 2.38–2.43 Å
O ×4 at 0.8327 0.2108 0.3405; neighbours 2 Sb at 1.96–2.00 Å, 2 Ag at 2.44–2.46 Å
O ×4 at 0.3343 0.2855 0.3428; neighbours 2 Sb at 1.95–1.99 Å, 1 Ag at 2.45 Å
O ×2 at 0.5000 0.8563 0.0000; neighbours 2 Sb at 1.99 Å, 2 Ag at 2.74 Å
O ×2 at 0.0000 0.6357 0.0000; neighbours 2 Sb at 1.99 Å
Volume 67.9 Å³ per formula unit, formation energy -1.190 eV/atom

Zn3La4O9
Space group Pnma (No. 62), 64 atoms in the conventional cell
Cell: a = 5.474 Å, b = 28.253 Å, c = 5.689 Å
La ×8 at 0.7375 0.8278 0.0172; neighbours 8 O at 2.37–3.06 Å
La ×8 at 0.7512 0.0499 0.4859; neighbours 9 O at 2.32–3.36 Å
Zn ×4 at 0.7081 0.7500 0.5575; neighbours 4 O at 1.93–2.04 Å
Zn ×8 at 0.7524 0.3900 0.0011; neighbours 6 O at 1.98–2.29 Å
O ×8 at 0.5092 0.3812 0.2576; neighbours 2 Zn at 1.98 Å, 4 La at 2.53–2.78 Å
O ×8 at 0.5017 0.3973 0.7508; neighbours 2 Zn at 1.99 Å, 4 La at 2.52–2.77 Å
O ×4 at 0.6594 0.2500 0.3881; neighbours 2 Zn at 2.02–2.04 Å, 2 La at 2.38 Å
O ×8 at 0.7503 0.4695 0.0686; neighbours 1 Zn at 2.28 Å, 5 La at 2.32–3.36 Å
O ×8 at 0.7858 0.6893 0.4232; neighbours 2 Zn at 1.93–2.29 Å, 3 La at 2.37–3.06 Å
Volume 219.9 Å³ per formula unit, formation energy -2.949 eV/atom